# Relaxed crystal structures (calculated, from a machine-learned potential, ±6 kJ/mol per atom)

### TiSn3
Space group P6_3/mmc (No. 194), 8 atoms in the conventional cell
Cell: a = 6.151 Å, c = 5.512 Å
Ti ×2 at 0.6667 0.3333 0.2500
Sn ×6 at 0.3420 0.1710 0.7500
Volume 90.3 Å³ per formula unit, formation energy 20 kJ/mol

### Ti2Sn
Space group F-43m (No. 216), 12 atoms in the conventional cell
Cell: a = 6.469 Å
Ti ×4 at 0.2500 0.7500 0.2500
Ti ×4 at 0.0000 0.0000 0.0000
Sn ×4 at 0.0000 0.5000 0.0000
Volume 67.7 Å³ per formula unit, formation energy 101 kJ/mol
Same arrangement of atoms: Ti2In, Ti2Ga, Mn2Sb

### Ti3Sn
Space group Cmcm (No. 63), 16 atoms in the conventional cell
Cell: a = 5.761 Å, b = 10.414 Å, c = 4.739 Å
Ti ×4 at 0.5000 0.3235 0.2500
Ti ×8 at 0.2443 0.0753 0.2500
Sn ×4 at 0.0000 0.3327 0.2500
Volume 71.1 Å³ per formula unit, formation energy -140 kJ/mol

### Ti6Sn5
Space group Immm (No. 71), 44 atoms in the conventional cell
Cell: a = 5.684 Å, b = 9.054 Å, c = 16.464 Å
Ti ×4 at 0.5000 0.0000 0.1571
Ti ×8 at 0.5000 0.2713 0.4135
Ti ×4 at 0.2640 0.0000 0.5000
Ti ×8 at 0.7500 0.7500 0.2500
Sn ×8 at 0.5000 0.3084 0.1047
Sn ×4 at 0.5000 0.5000 0.2917
Sn ×4 at 0.5000 0.0000 0.3305
Sn ×4 at 0.7452 0.0000 0.0000
Volume 211.8 Å³ per formula unit, formation energy -463 kJ/mol

### U3TiSn5
Space group P6_3/mcm (No. 193), 18 atoms in the conventional cell
Cell: a = 9.107 Å, c = 6.016 Å
U ×6 at 0.0000 0.3875 0.2500
Ti ×2 at 0.0000 0.0000 0.0000
Sn ×6 at 0.0000 0.7367 0.2500
Sn ×4 at 0.6667 0.3333 0.0000
Volume 216.1 Å³ per formula unit, formation energy -334 kJ/mol
Same arrangement of atoms: La3ZrSb5, Ce3ZrSb5, La3HfSb5

### Tl4Sn
Space group R-3m (No. 166), 15 atoms in the conventional cell
Cell: a = 3.385 Å, c = 41.486 Å
Tl ×6 at 0.6667 0.3333 0.9345
Tl ×6 at 0.3333 0.6667 0.8671
Sn ×3 at 0.3333 0.6667 0.6667
Volume 137.2 Å³ per formula unit, formation energy 10 kJ/mol
Same arrangement of atoms: OsCo4, Cu4Ga, NbPt4, FeCu4